## Lowest-energy products of mixtures of solids, 0 K (calculated)

ScI3 + SnI4: no products of lower energy found
ZnS + RuS2: no products of lower energy found

ScI3 + AgI: no products of lower energy found

ZnSe + Os: no products of lower energy found

CeCl3 + GaCl3: no products of lower energy found

2 Rb2S + 5 ZrS2 → Zr3S4 + 2 Rb2ZrS4
Formation energies (eV): Rb2S -3.636; ZrS2 -5.228; Zr3S4 -12.748; Rb2ZrS4 -10.480.
ΔE = 1×(-12.748) + 2×(-10.480) − 2×(-3.636) − 5×(-5.228) ≈ -0.30 ± 0.5 eV

BeSe + SrSe: no products of lower energy found

P2S5 + 5 Sn → 2 P + 5 SnS
Formation energies (eV): P2S5 -1.402; Sn 0.000; P 0.000; SnS -1.062.
ΔE = 2×(0.000) + 5×(-1.062) − 1×(-1.402) − 5×(0.000) ≈ -3.91 ± 0.4 eV

4 CuS + 2 Na2S → NaS2 + Na3Cu4S4
Formation energies (eV): CuS -0.562; Na2S -3.852; NaS2 -2.179; Na3Cu4S4 -8.367.
ΔE = 1×(-2.179) + 1×(-8.367) − 4×(-0.562) − 2×(-3.852) ≈ -0.59 ± 0.3 eV

PrF3 + ZrF4: no products of lower energy found